ErCoC polymorphs (computed, ±7 meV/atom)

A) P4/mmm, 44.2 Å³ per formula unit, energy above the lowest 44 meV/atom; a = 3.487 Å, c = 3.633 Å
   Er (0.000, 0.000, 0.000): 4 C at 2.47 Å, 8 Co at 3.06 Å, 6 Er at 3.49–3.63 Å
   Co (0.500, 0.500, 0.500): 2 C at 1.82 Å, 8 Er at 3.06 Å
   C (0.500, 0.500, 0.000): 2 Co at 1.82 Å, 4 Er at 2.47 Å
B) P4_2/mmc, 44.0 Å³ per formula unit, energy above the lowest 0 meV/atom; a = 3.616 Å, c = 6.734 Å
   Er (0.500, 0.500, 0.750): 4 C at 2.47 Å, 8 Co at 3.06 Å, 6 Er at 3.37–3.62 Å
   Co (0.000, 0.000, 0.000): 2 C at 1.81 Å, 8 Er at 3.06 Å, 2 Co at 3.37 Å
   C (0.000, 0.500, 0.500): 2 Co at 1.81 Å, 4 Er at 2.47 Å